## Relaxed crystal structures (calculated, ±0.05 eV/atom)

### Ca7Ti8S16
Space group P-3m1 (No. 164), 31 atoms in the conventional cell
Cell: a = 7.227 Å, c = 13.105 Å
Ca ×1 at 0.0000 0.0000 0.0000; neighbours 6 S at 2.79 Å
Ca ×3 at 0.0000 0.5000 0.0000; neighbours 6 S at 2.69–2.79 Å
Ca ×3 at 0.0000 0.5000 0.5000; neighbours 6 S at 2.76–2.83 Å
Ti ×2 at 0.0000 0.0000 0.7453; neighbours 6 S at 2.52–2.56 Å
Ti ×6 at 0.9637 0.4818 0.7499; neighbours 6 S at 2.44–2.68 Å
S ×6 at 0.3332 0.1666 0.1412; neighbours 3 Ti at 2.56–2.63 Å, 3 Ca at 2.79 Å
S ×6 at 0.3337 0.1668 0.6375; neighbours 3 Ti at 2.47–2.52 Å, 2 Ca at 2.76 Å
S ×2 at 0.3333 0.6667 0.1298; neighbours 3 Ti at 2.44 Å, 3 Ca at 2.69 Å
S ×2 at 0.3333 0.6667 0.6463; neighbours 3 Ti at 2.68 Å, 3 Ca at 2.83 Å
Volume 592.8 Å³ per formula unit, formation energy -1.785 eV/atom

### LiB11
Space group Cm (No. 8), 24 atoms in the conventional cell
Cell: a = 8.073 Å, b = 4.546 Å, c = 5.180 Å, β = 102.79 °
Li ×2 at 0.2069 0.0000 0.7136; neighbours 11 B at 2.34–2.56 Å
B ×2 at 0.1462 0.5000 0.6356; neighbours 6 B at 1.76–1.88 Å, 2 Li at 2.34 Å
B ×2 at 0.3660 0.0000 0.3366; neighbours 6 B at 1.68–1.79 Å, 1 Li at 2.56 Å
B ×4 at 0.4565 0.1943 0.6224; neighbours 5 B at 1.72–1.77 Å, 2 Li at 2.34–2.41 Å
B ×4 at 0.0461 0.3118 0.3404; neighbours 6 B at 1.68–1.83 Å, 1 Li at 2.51 Å
B ×2 at 0.3835 0.5000 0.7591; neighbours 5 B at 1.72–1.88 Å
B ×2 at 0.2586 0.5000 0.9939; neighbours 5 B at 1.74–1.95 Å
B ×4 at 0.1897 0.8098 0.1368; neighbours 5 B at 1.70–1.82 Å, 1 Li at 2.39 Å
B ×2 at 0.0056 0.0000 0.1120; neighbours 6 B at 1.70–1.95 Å
Volume 92.7 Å³ per formula unit, formation energy 0.147 eV/atom

### Li2Ti3VO8
Space group R-3m (No. 166), 42 atoms in the conventional cell
Cell: a = 5.906 Å, c = 14.371 Å
Li ×6 at 0.3333 0.6667 0.5444; neighbours 4 O at 1.97–2.00 Å
Ti ×9 at 0.5000 0.5000 0.0000; neighbours 6 O at 1.97–1.99 Å
V ×3 at 0.3333 0.6667 0.1667; neighbours 6 O at 2.02 Å
O ×6 at 0.3333 0.6667 0.4052; neighbours 3 Ti at 1.99 Å, 1 Li at 2.00 Å
O ×18 at 0.4852 0.9705 0.2570; neighbours 2 Ti at 1.97 Å, 1 Li at 1.97 Å, 1 V at 2.02 Å
Volume 144.7 Å³ per formula unit, formation energy -2.971 eV/atom

### MgPm
Space group Pm-3m (No. 221), 2 atoms in the conventional cell
Cell: a = 3.832 Å
Pm ×1 at 0.5000 0.5000 0.5000; neighbours 8 Mg at 3.32 Å, 6 Pm at 3.83 Å
Mg ×1 at 0.0000 0.0000 0.0000; neighbours 8 Pm at 3.32 Å
Volume 56.3 Å³ per formula unit, formation energy -0.122 eV/atom

### Hg2SiO4
Space group Fddd (No. 70), 56 atoms in the conventional cell, origin choice 2
Cell: a = 6.503 Å, b = 10.580 Å, c = 11.168 Å
Si ×8 at 0.3750 0.8750 0.3750; neighbours 4 O at 1.63 Å
Hg ×16 at 0.1250 0.8061 0.1250; neighbours 6 O at 2.04–2.69 Å
O ×32 at 0.0146 0.7795 0.9563; neighbours 1 Si at 1.63 Å, 3 Hg at 2.04–2.69 Å
Volume 96.0 Å³ per formula unit, formation energy -1.615 eV/atom

### Ni4Ga3Si
Space group R3 (No. 146), 24 atoms in the conventional cell
Cell: a = 6.531 Å, c = 7.811 Å
Ga ×9 at 0.7752 0.0423 0.3837; neighbours 7 Ni at 2.40–2.55 Å, 4 Ga at 2.81 Å, 2 Si at 2.85–2.87 Å
Si ×3 at 0.0000 0.0000 0.8419; neighbours 7 Ni at 2.27–2.55 Å, 6 Ga at 2.85–2.87 Å
Ni ×3 at 0.0000 0.0000 0.1323; neighbours 1 Si at 2.27 Å, 6 Ga at 2.42–2.55 Å, 6 Ni at 2.74–2.91 Å
Ni ×9 at 0.2325 0.9704 0.6249; neighbours 2 Si at 2.35–2.55 Å, 5 Ga at 2.40–2.53 Å, 6 Ni at 2.74–2.91 Å
Volume 96.2 Å³ per formula unit, formation energy -0.484 eV/atom

## Relaxed crystal structure (±0.05 eV per atom)

CaCuSi
Space group P-6m2 (No. 187), 3 atoms in the conventional cell
Cell: a = 4.205 Å, c = 3.762 Å
Ca ×1; neighbours 6 Cu at 3.07 Å, 6 Si at 3.07 Å, 8 Ca at 3.76–4.21 Å
Cu ×1; neighbours 3 Si at 2.43 Å, 6 Ca at 3.07 Å
Si ×1; neighbours 3 Cu at 2.43 Å, 6 Ca at 3.07 Å
Volume 57.6 Å³ per formula unit, formation energy -1.05 eV per formula unit